# Relaxed crystal structures (computed, ±5 kJ/mol per atom)

### CuBiPtS3
Space group P2_12_12_1 (No. 19), 24 atoms in the conventional cell
Cell: a = 4.857 Å, b = 7.693 Å, c = 12.772 Å
Cu ×4 at 0.9754 0.3863 0.4402
Bi ×4 at 0.9128 0.3814 0.1299
Pt ×4 at 0.5042 0.1332 0.2508
S ×4 at 0.2732 0.1321 0.0902
S ×4 at 0.2586 0.3825 0.2948
S ×4 at 0.7317 0.1354 0.4121
Volume 119.3 Å³ per formula unit, formation energy -223 kJ/mol

---

### LiCo6O7
Space group R-3 (No. 148), 42 atoms in the conventional cell
Cell: a = 7.839 Å, c = 7.273 Å
Li ×3 at 0.0000 0.0000 0.0000
Co ×18 at 0.5235 0.9067 0.3359
O ×18 at 0.0481 0.8056 0.1712
O ×3 at 0.3333 0.6667 0.1667
Volume 129.0 Å³ per formula unit, formation energy -1758 kJ/mol

---

### IrCuB
Space group Fdd2 (No. 43), 48 atoms in the conventional cell
Cell: a = 8.655 Å, b = 9.892 Å, c = 6.513 Å
Cu ×16 at 0.3372 0.1356 0.5905
B ×16 at 0.1900 0.4830 0.2722
Ir ×16 at 0.0151 0.1368 0.7497
Volume 34.9 Å³ per formula unit, formation energy -39 kJ/mol